Crystal structures (calculated, ±1.2 kcal/mol per atom)

LaB3F12
Space group P3c1 (No. 158), 96 atoms in the conventional cell
Cell: a = 10.941 Å, c = 11.174 Å
La ×6 at 0.3441 0.3446 0.2497; neighbours 11 F at 2.40–3.16 Å
B ×6 at 0.0465 0.3614 0.4069; neighbours 4 F at 1.36–1.41 Å
B ×6 at 0.9564 0.6374 0.5937; neighbours 4 F at 1.36–1.41 Å
B ×2 at 0.0000 0.0000 0.8021; neighbours 4 F at 1.35–1.42 Å
B ×2 at 0.6667 0.3333 0.3542; neighbours 4 F at 1.34–1.41 Å
B ×2 at 0.3333 0.6667 0.6426; neighbours 4 F at 1.34–1.41 Å
F ×6 at 0.3537 0.3119 0.4683; neighbours 1 B at 1.40 Å, 1 La at 2.48 Å
F ×6 at 0.6421 0.6888 0.5325; neighbours 1 B at 1.40 Å, 1 La at 2.47 Å
F ×6 at 0.5240 0.5560 0.3694; neighbours 1 B at 1.40 Å, 1 La at 2.54 Å
F ×6 at 0.4953 0.4294 0.6288; neighbours 1 B at 1.40 Å, 1 La at 2.59 Å
F ×6 at 0.1132 0.1265 0.2553; neighbours 1 B at 1.42 Å, 1 La at 2.46 Å
F ×6 at 0.5386 0.3129 0.3067; neighbours 1 B at 1.41 Å, 1 La at 2.41 Å
F ×6 at 0.4366 0.6396 0.6903; neighbours 1 B at 1.41 Å, 1 La at 2.40 Å
F ×6 at 0.9405 0.2378 0.3629; neighbours 1 B at 1.36 Å, 1 La at 3.16 Å
F ×6 at 0.0794 0.7431 0.6401; neighbours 1 B at 1.36 Å, 1 La at 3.10 Å
F ×2 at 0.6667 0.3333 0.4743; neighbours 1 B at 1.34 Å
F ×2 at 0.3333 0.6667 0.5224; neighbours 1 B at 1.34 Å
F ×6 at 0.1797 0.3859 0.3682; neighbours 1 B at 1.41 Å, 1 La at 2.45 Å
F ×6 at 0.8397 0.6487 0.6326; neighbours 1 B at 1.41 Å, 1 La at 2.44 Å
F ×2 at 0.0000 0.0000 0.4225; neighbours 1 B at 1.35 Å
Volume 193.1 Å³ per formula unit, formation energy -1276 kcal/mol

---

Tb2Ru3Ga9
Space group Cmcm (No. 63), 56 atoms in the conventional cell
Cell: a = 12.757 Å, b = 7.502 Å, c = 9.629 Å
Tb ×8 at 0.1618 0.8362 0.7500; neighbours 11 Ga at 3.00–3.14 Å, 6 Ru at 3.40–3.49 Å, 3 Tb at 4.13–4.37 Å
Ga ×4 at 0.0000 0.1309 0.7500; neighbours 2 Ru at 2.60 Å, 6 Ga at 2.70–2.74 Å, 2 Tb at 3.02 Å
Ga ×16 at 0.8357 0.1733 0.5763; neighbours 3 Ru at 2.53–2.57 Å, 5 Ga at 2.70–2.99 Å, 3 Tb at 3.03–3.14 Å
Ga ×8 at 0.0000 0.3380 0.0600; neighbours 3 Ru at 2.60–2.62 Å, 5 Ga at 2.69–2.79 Å, 2 Tb at 3.05 Å
Ga ×8 at 0.8930 0.4469 0.7500; neighbours 2 Ru at 2.59 Å, 6 Ga at 2.73–2.79 Å, 2 Tb at 3.00–3.06 Å
Ru ×8 at 0.1759 0.5000 0.5000; neighbours 8 Ga at 2.53–2.62 Å, 4 Tb at 3.40–3.49 Å
Ru ×4 at 0.0000 0.0000 0.5000; neighbours 8 Ga at 2.57–2.60 Å, 4 Tb at 3.40 Å
Volume 230.4 Å³ per formula unit, formation energy -200 kcal/mol

---

KEuPSe4
Space group Pnma (No. 62), 28 atoms in the conventional cell
Cell: a = 17.284 Å, b = 6.885 Å, c = 6.810 Å
K ×4 at 0.7855 0.7500 0.5318; neighbours 8 Se at 3.45–3.55 Å
Eu ×4 at 0.0244 0.7500 0.7896; neighbours 9 Se at 3.09–3.93 Å
P ×4 at 0.9035 0.2500 0.7209; neighbours 4 Se at 2.18–2.20 Å
Se ×4 at 0.6723 0.7500 0.9647; neighbours 1 P at 2.18 Å, 1 Eu at 3.09 Å, 3 K at 3.54 Å
Se ×8 at 0.8795 0.9966 0.9062; neighbours 1 P at 2.19 Å, 2 Eu at 3.13–3.18 Å, 2 K at 3.45–3.47 Å
Se ×4 at 0.5278 0.2500 0.8509; neighbours 1 P at 2.20 Å, 4 Eu at 3.12–3.93 Å, 1 K at 3.45 Å
Volume 202.6 Å³ per formula unit, formation energy -187 kcal/mol

---

CeRhO3
Space group Pnma (No. 62), 20 atoms in the conventional cell
Cell: a = 5.773 Å, b = 7.774 Å, c = 5.396 Å
Ce ×4 at 0.4288 0.7500 0.0206; neighbours 9 O at 2.32–3.21 Å
Rh ×4 at 0.0000 0.5000 0.0000; neighbours 6 O at 2.03–2.07 Å
O ×8 at 0.1970 0.5519 0.3115; neighbours 2 Rh at 2.06 Å, 3 Ce at 2.36–2.70 Å
O ×4 at 0.5322 0.7500 0.6057; neighbours 2 Rh at 2.03 Å, 3 Ce at 2.32–3.21 Å
Volume 60.6 Å³ per formula unit, formation energy -279 kcal/mol

---

Li3NiP2O8
Space group P2_1 (No. 4), 56 atoms in the conventional cell
Cell: a = 8.002 Å, b = 10.158 Å, c = 8.093 Å, β = 105.57 °
Li ×2 at 0.1059 0.3361 0.3484; neighbours 4 O at 1.85–2.01 Å
Li ×2 at 0.1462 0.8472 0.4186; neighbours 4 O at 1.87–2.00 Å
Li ×2 at 0.6690 0.6463 0.4105; neighbours 4 O at 1.89–2.08 Å
Li ×2 at 0.1007 0.1668 0.8346; neighbours 4 O at 1.93–1.99 Å
Li ×2 at 0.1505 0.6584 0.9134; neighbours 4 O at 1.95–2.03 Å
Li ×2 at 0.9495 0.9205 0.9634; neighbours 4 O at 1.89–2.04 Å
Ni ×2 at 0.5939 0.1618 0.3278; neighbours 4 O at 1.82–1.87 Å
Ni ×2 at 0.5903 0.3394 0.8322; neighbours 4 O at 1.81–1.85 Å
P ×2 at 0.7287 0.4072 0.2002; neighbours 4 O at 1.50–1.58 Å
P ×2 at 0.2182 0.0867 0.2120; neighbours 4 O at 1.50–1.58 Å
P ×2 at 0.7303 0.0982 0.7022; neighbours 4 O at 1.50–1.58 Å
P ×2 at 0.7951 0.9109 0.2839; neighbours 4 O at 1.50–1.58 Å
O ×2 at 0.7407 0.0586 0.2424; neighbours 1 P at 1.57 Å, 1 Ni at 1.84 Å, 1 Li at 1.99 Å
O ×2 at 0.8849 0.3417 0.1590; neighbours 1 P at 1.53 Å, 3 Li at 1.95–2.02 Å
O ×2 at 0.2296 0.4580 0.2453; neighbours 1 P at 1.50 Å, 2 Li at 1.91–1.94 Å
O ×2 at 0.8507 0.8553 0.1349; neighbours 1 P at 1.50 Å, 2 Li at 1.89–1.96 Å
O ×2 at 0.2577 0.9369 0.2562; neighbours 1 P at 1.58 Å, 1 Ni at 1.85 Å, 1 Li at 2.00 Å
O ×2 at 0.1229 0.6740 0.3355; neighbours 1 P at 1.50 Å, 2 Li at 1.87–1.94 Å
O ×2 at 0.7529 0.5490 0.2505; neighbours 1 P at 1.50 Å, 2 Li at 1.89–1.93 Å
O ×2 at 0.1826 0.1551 0.3634; neighbours 1 P at 1.50 Å, 2 Li at 1.90–1.93 Å
O ×2 at 0.4334 0.6123 0.4580; neighbours 1 P at 1.58 Å, 1 Ni at 1.87 Å, 1 Li at 2.05 Å
O ×2 at 0.6318 0.8358 0.3102; neighbours 1 P at 1.58 Å, 1 Ni at 1.84 Å, 1 Li at 2.08 Å
O ×2 at 0.6837 0.3299 0.3516; neighbours 1 P at 1.58 Å, 1 Ni at 1.84 Å, 1 Li at 2.00 Å
O ×2 at 0.9328 0.9003 0.4508; neighbours 1 P at 1.50 Å, 2 Li at 1.85–1.87 Å
O ×2 at 0.4301 0.8862 0.9580; neighbours 1 P at 1.56 Å, 1 Ni at 1.81 Å
O ×2 at 0.6160 0.6416 0.8290; neighbours 1 P at 1.55 Å, 1 Ni at 1.82 Å
O ×2 at 0.6737 0.1686 0.8532; neighbours 1 P at 1.58 Å, 1 Ni at 1.85 Å, 1 Li at 2.03 Å
O ×2 at 0.9334 0.5948 0.9488; neighbours 1 P at 1.52 Å, 3 Li at 1.95–2.04 Å
Volume 158.4 Å³ per formula unit, formation energy -734 kcal/mol

---

Y2CN2O2
Space group P6_3/mmc (No. 194), 14 atoms in the conventional cell
Cell: a = 3.692 Å, c = 16.309 Å
Y ×4 at 0.6667 0.3333 0.4113; neighbours 4 O at 2.21–2.29 Å, 3 N at 2.55 Å
C ×2 at 0.0000 0.0000 0.2500; neighbours 2 N at 1.23 Å
N ×4 at 0.0000 0.0000 0.6747; neighbours 1 C at 1.23 Å, 3 Y at 2.55 Å
O ×4 at 0.6667 0.3333 0.9482; neighbours 4 Y at 2.21–2.29 Å
Volume 96.2 Å³ per formula unit, formation energy -387 kcal/mol

---

Mg2Co3Sn10
Space group P-1 (No. 2), 120 atoms in the conventional cell
Cell: a = 9.404 Å, b = 9.422 Å, c = 32.944 Å, α = 90.53 °, β = 95.93 °, γ = 119.80 °
Mg ×2 at 0.6483 0.0644 0.1303; neighbours 10 Sn at 2.87–3.35 Å, 3 Co at 2.98–3.04 Å
Mg ×2 at 0.2364 0.8727 0.6398; neighbours 10 Sn at 2.91–3.25 Å, 3 Co at 3.05–3.07 Å
Mg ×2 at 0.1753 0.5851 0.1909; neighbours 2 Co at 2.84 Å, 9 Sn at 2.99–3.22 Å, 1 Mg at 3.40 Å
Mg ×2 at 0.6879 0.5798 0.1912; neighbours 2 Co at 2.85 Å, 9 Sn at 2.98–3.27 Å, 1 Mg at 3.39 Å
Mg ×2 at 0.1704 0.0709 0.1897; neighbours 2 Co at 2.83–2.85 Å, 9 Sn at 2.99–3.26 Å, 1 Mg at 3.44 Å
Mg ×2 at 0.7748 0.3865 0.7050; neighbours 2 Co at 2.86 Å, 9 Sn at 2.98–3.25 Å, 1 Mg at 3.40 Å
Mg ×2 at 0.2592 0.3884 0.7049; neighbours 2 Co at 2.86 Å, 9 Sn at 2.97–3.26 Å, 1 Mg at 3.39 Å
Mg ×2 at 0.7751 0.9016 0.7050; neighbours 2 Co at 2.85 Å, 9 Sn at 2.97–3.24 Å, 1 Mg at 3.44 Å
Co ×2 at 0.5026 0.7378 0.1692; neighbours 6 Sn at 2.55–2.76 Å, 3 Mg at 2.85–3.04 Å
Co ×2 at 0.4967 0.2384 0.1676; neighbours 6 Sn at 2.60–2.76 Å, 3 Mg at 2.85–2.98 Å
Co ×2 at 0.0029 0.2436 0.1678; neighbours 6 Sn at 2.60–2.76 Å, 3 Mg at 2.83–3.00 Å
Co ×2 at 0.4252 0.2217 0.6808; neighbours 6 Sn at 2.59–2.74 Å, 3 Mg at 2.87–3.07 Å
Co ×2 at 0.4264 0.7172 0.6809; neighbours 6 Sn at 2.59–2.73 Å, 3 Mg at 2.86–3.05 Å
Co ×2 at 0.9207 0.7163 0.6809; neighbours 6 Sn at 2.59–2.73 Å, 3 Mg at 2.85–3.06 Å
Co ×2 at 0.1044 0.0536 0.0442; neighbours 6 Sn at 2.50–2.60 Å, 1 Co at 3.19 Å
Co ×2 at 0.1451 0.5631 0.0441; neighbours 7 Sn at 2.50–2.72 Å
Co ×2 at 0.5955 0.5314 0.0432; neighbours 7 Sn at 2.57–2.74 Å, 1 Co at 3.09 Å
Co ×2 at 0.6852 0.8298 0.5560; neighbours 8 Sn at 2.59–2.76 Å
Co ×2 at 0.6852 0.3587 0.5561; neighbours 8 Sn at 2.59–2.76 Å
Co ×2 at 0.2140 0.3589 0.5560; neighbours 8 Sn at 2.59–2.77 Å
Sn ×2 at 0.8194 0.8194 0.0227; neighbours 3 Co at 2.50–2.63 Å, 6 Sn at 2.98–3.32 Å
Sn ×2 at 0.1855 0.8481 0.0221; neighbours 2 Co at 2.53–2.64 Å, 6 Sn at 2.89–3.42 Å
Sn ×2 at 0.8621 0.5273 0.0309; neighbours 3 Co at 2.50–2.60 Å, 5 Sn at 2.89–3.23 Å
Sn ×2 at 0.9626 0.0666 0.5370; neighbours 2 Co at 2.60 Å, 10 Sn at 3.03–3.38 Å
Sn ×2 at 0.6308 0.0665 0.5370; neighbours 2 Co at 2.59 Å, 10 Sn at 3.03–3.38 Å
Sn ×2 at 0.9624 0.3983 0.5371; neighbours 2 Co at 2.59 Å, 10 Sn at 3.04–3.39 Å
Sn ×2 at 0.3261 0.4034 0.1508; neighbours 3 Co at 2.76 Å, 1 Sn at 2.91 Å, 3 Mg at 3.07 Å
Sn ×2 at 0.5837 0.5477 0.6667; neighbours 3 Co at 2.73 Å, 4 Sn at 2.84–3.44 Å, 3 Mg at 3.07 Å
Sn ×2 at 0.0382 0.7614 0.2425; neighbours 6 Mg at 3.13–3.16 Å, 2 Sn at 3.18–3.20 Å
Sn ×2 at 0.6062 0.0465 0.0426; neighbours 1 Mg at 2.87 Å, 5 Sn at 2.89–3.42 Å
Sn ×2 at 0.1921 0.8478 0.5506; neighbours 1 Mg at 2.91 Å, 6 Sn at 3.05–3.39 Å
Sn ×2 at 0.9888 0.7325 0.1447; neighbours 3 Mg at 3.04–3.05 Å, 7 Sn at 3.14–3.47 Å
Sn ×2 at 0.9137 0.2120 0.6601; neighbours 3 Mg at 3.02 Å, 7 Sn at 3.18–3.29 Å
Sn ×2 at 0.4820 0.6454 0.2436; neighbours 2 Co at 2.60–2.63 Å, 4 Mg at 2.97–3.00 Å, 3 Sn at 3.09–3.43 Å
Sn ×2 at 0.4781 0.3159 0.2431; neighbours 2 Co at 2.63 Å, 4 Mg at 2.97–3.00 Å, 4 Sn at 3.07–3.46 Å
Sn ×2 at 0.1530 0.3194 0.2431; neighbours 2 Co at 2.63–2.64 Å, 4 Mg at 2.98–2.99 Å, 5 Sn at 3.07–3.47 Å
Sn ×2 at 0.4536 0.9675 0.1999; neighbours 2 Co at 2.63 Å, 5 Sn at 2.88–3.46 Å, 3 Mg at 2.95–3.25 Å
Sn ×2 at 0.7979 0.3140 0.1990; neighbours 2 Co at 2.62–2.64 Å, 3 Sn at 2.89–3.26 Å, 3 Mg at 2.93–3.22 Å
Sn ×2 at 0.7996 0.9689 0.1997; neighbours 2 Co at 2.62–2.65 Å, 5 Sn at 2.88–3.47 Å, 3 Mg at 2.95–3.27 Å
Sn ×2 at 0.4987 0.0069 0.7121; neighbours 2 Co at 2.63 Å, 5 Sn at 2.88–3.47 Å, 3 Mg at 3.00–3.24 Å
Sn ×2 at 0.1619 0.6701 0.7127; neighbours 2 Co at 2.63 Å, 4 Sn at 2.89–3.47 Å, 3 Mg at 3.00–3.25 Å
Sn ×2 at 0.1598 0.0065 0.7122; neighbours 2 Co at 2.64 Å, 5 Sn at 2.88–3.47 Å, 3 Mg at 3.00–3.26 Å
Sn ×2 at 0.6603 0.7242 0.1099; neighbours 2 Co at 2.61–2.66 Å, 7 Sn at 2.98–3.44 Å, 2 Mg at 3.06–3.33 Å
Sn ×2 at 0.2856 0.0416 0.1068; neighbours 2 Co at 2.58–2.62 Å, 6 Sn at 2.99–3.47 Å, 2 Mg at 3.10–3.32 Å
Sn ×2 at 0.9756 0.4076 0.1061; neighbours 2 Co at 2.63–2.69 Å, 5 Sn at 3.04–3.24 Å, 2 Mg at 3.14–3.35 Å
Sn ×2 at 0.6354 0.3804 0.1040; neighbours 2 Co at 2.57–2.60 Å, 6 Sn at 3.07–3.46 Å, 2 Mg at 3.16–3.27 Å
Sn ×2 at 0.3115 0.7381 0.1082; neighbours 2 Co at 2.51–2.55 Å, 7 Sn at 2.99–3.46 Å, 2 Mg at 3.13–3.18 Å
Sn ×2 at 0.9527 0.0531 0.1040; neighbours 2 Co at 2.55–2.60 Å, 6 Sn at 2.98–3.47 Å, 2 Mg at 3.13–3.26 Å
Sn ×2 at 0.2118 0.1980 0.6210; neighbours 2 Co at 2.59–2.63 Å, 6 Sn at 2.97–3.47 Å, 2 Mg at 3.15–3.25 Å
Sn ×2 at 0.5721 0.8827 0.6209; neighbours 2 Co at 2.59–2.63 Å, 6 Sn at 2.97–3.47 Å, 2 Mg at 3.15–3.24 Å
Sn ×2 at 0.8973 0.5224 0.6211; neighbours 2 Co at 2.59–2.63 Å, 5 Sn at 2.97–3.39 Å, 2 Mg at 3.14–3.25 Å
Sn ×2 at 0.2133 0.5242 0.6209; neighbours 2 Co at 2.59–2.63 Å, 6 Sn at 2.97–3.47 Å, 2 Mg at 3.14–3.23 Å
Sn ×2 at 0.5719 0.1978 0.6209; neighbours 2 Co at 2.59–2.63 Å, 7 Sn at 2.97–3.47 Å, 2 Mg at 3.15–3.25 Å
Sn ×2 at 0.8976 0.8821 0.6208; neighbours 2 Co at 2.59–2.63 Å, 7 Sn at 2.97–3.47 Å, 2 Mg at 3.15–3.23 Å
Sn ×2 at 0.2773 0.3690 0.0617; neighbours 3 Co at 2.60–2.74 Å, 6 Sn at 2.91–3.47 Å
Sn ×2 at 0.5400 0.5225 0.5797; neighbours 3 Co at 2.67 Å, 4 Sn at 2.84–2.99 Å
Sn ×2 at 0.5514 0.3110 0.9815; neighbours 3 Co at 2.57–2.74 Å, 7 Sn at 2.89–3.46 Å
Sn ×2 at 0.8175 0.6593 0.5285; neighbours 3 Co at 2.67–2.77 Å, 9 Sn at 2.99–3.47 Å
Sn ×2 at 0.3628 0.2049 0.5285; neighbours 3 Co at 2.67–2.76 Å, 9 Sn at 2.99–3.47 Å
Sn ×2 at 0.3627 0.6595 0.5284; neighbours 3 Co at 2.68–2.76 Å, 9 Sn at 2.98–3.47 Å
Volume 314.2 Å³ per formula unit, formation energy -36 kcal/mol

---

Ho3Cu11Si4
Space group P6_3/mmc (No. 194), 36 atoms in the conventional cell
Cell: a = 8.364 Å, c = 8.537 Å
Ho ×6 at 0.1984 0.3968 0.2500; neighbours 5 Si at 2.87–3.08 Å, 10 Cu at 2.93–2.99 Å, 2 Ho at 3.39 Å
Cu ×12 at 0.1501 0.3001 0.5903; neighbours 3 Si at 2.57–2.66 Å, 6 Cu at 2.67–2.75 Å, 3 Ho at 2.93–2.99 Å
Cu ×6 at 0.5660 0.1319 0.2500; neighbours 2 Si at 2.34 Å, 8 Cu at 2.53–2.68 Å, 2 Ho at 2.93 Å
Cu ×4 at 0.3333 0.6667 0.9915; neighbours 3 Si at 2.42 Å, 6 Cu at 2.53–2.75 Å, 3 Ho at 2.95 Å
Si ×6 at 0.5000 0.0000 0.0000; neighbours 8 Cu at 2.34–2.66 Å, 4 Ho at 3.08 Å
Si ×2 at 0.0000 0.0000 0.2500; neighbours 6 Cu at 2.57 Å, 3 Ho at 2.87 Å
Volume 258.6 Å³ per formula unit, formation energy -140 kcal/mol
Same arrangement of atoms: Lu3Ni11Ge4, Lu3Cu11Si4, Dy3Ni11Ge4, Tb3Ni11Ge4